Solid-state reactions, energies at 0 K (calculated)

2 TiO2 + Ce2O3 ⟶ Ce2Ti2O7
Formation energies (eV): TiO2 -9.83; Ce2O3 -18.76; Ce2Ti2O7 -39.62.
ΔE = 1×(-39.62) − 2×(-9.83) − 1×(-18.76) = -1.20 ± 0.18 eV

La2O3 + 5 Bi2O3 ⟶ 2 LaBi5O9
Formation energies (eV): La2O3 -18.572; Bi2O3 -5.924; LaBi5O9 -23.442.
ΔE = 2×(-23.442) − 1×(-18.572) − 5×(-5.924) ≈ 1.31 ± 0.5 eV

WO3 + 2 CaO ⟶ Ca2WO5
Formation energies (eV): WO3 -8.82; CaO -6.58; Ca2WO5 -23.64.
ΔE = 1×(-23.64) − 1×(-8.82) − 2×(-6.58) = -1.66 ± 0.13 eV

Ternary oxides from WO2 and oxides of the alkaline earth metals (±1.9 kcal/mol)

| element | reaction | energy per formula unit of product (kcal/mol) |
| --- | --- | --- |
| Ca | CaO + WO2 ⟶ CaWO3 | 2 |
| Sr | SrO + WO2 ⟶ SrWO3 | -14 |
| Ba | BaO + WO2 ⟶ BaWO3 | -26 |

Crystal structures (±0.03 eV/atom)

### Ba4Lu6O13
Space group Iba2 (No. 45), 92 atoms in the conventional cell
Cell: a = 12.145 Å, b = 20.899 Å, c = 5.957 Å
Ba ×8 at 0.6427 0.8413 0.5031
Ba ×8 at 0.6199 0.6669 0.4974
Lu ×8 at 0.8710 0.5354 0.5714
Lu ×8 at 0.6234 0.7582 0.9985
Lu ×8 at 0.6039 0.5499 0.0120
O ×4 at 0.0000 0.5000 0.3108
O ×8 at 0.8551 0.6310 0.4960
O ×8 at 0.7737 0.5324 0.8843
O ×8 at 0.7494 0.7477 0.2488
O ×8 at 0.6158 0.6491 0.9827
O ×8 at 0.5680 0.5492 0.3683
O ×8 at 0.5032 0.7651 0.2551
Volume 378.0 Å³ per formula unit, formation energy -3.545 eV/atom

### Cr3InO8
Space group C2/m (No. 12), 24 atoms in the conventional cell
Cell: a = 8.053 Å, b = 5.623 Å, c = 6.335 Å, β = 90.40 °
Cr ×4 at 0.1365 0.5000 0.7625
Cr ×2 at 0.5000 0.5000 0.0000
In ×2 at 0.5000 0.5000 0.5000
O ×8 at 0.0172 0.7659 0.7686
O ×4 at 0.2315 0.5000 0.5321
O ×4 at 0.2572 0.5000 0.9736
Volume 143.4 Å³ per formula unit, formation energy -1.841 eV/atom